## Crystal structure (calculated, from a machine-learned potential, ±0.05 eV per atom)

### Al2H4Si2O9
Space group Cc (No. 9), 68 atoms in the conventional cell
Cell: a = 9.232 Å, b = 5.284 Å, c = 16.800 Å, β = 100.23 °
Al ×4 at 0.3172 0.9968 0.2818
Al ×4 at 0.5013 0.5232 0.2859
Si ×4 at 0.5753 0.4985 0.4873
Si ×4 at 0.4093 0.0138 0.4920
H ×4 at 0.4509 0.2205 0.3888
H ×4 at 0.2836 0.4191 0.1002
H ×4 at 0.2817 0.5378 0.1237
H ×4 at 0.5913 0.9727 0.2105
O ×4 at 0.5056 0.2566 0.5274
O ×4 at 0.4983 0.7547 0.5113
O ×4 at 0.2514 0.0072 0.5192
O ×4 at 0.5419 0.4506 0.3915
O ×4 at 0.3851 0.0658 0.3923
O ×4 at 0.5184 0.0988 0.1856
O ×4 at 0.4651 0.1909 0.2565
O ×4 at 0.3424 0.6878 0.2676
O ×4 at 0.6525 0.6409 0.2547
Volume 201.7 Å³ per formula unit, formation energy -36.59 eV per formula unit

---

## Polymorphs of AlH12O5F5 (±4 kcal/mol)

1) P1, 204.6 Å³ per formula unit, relative energy 125.4 kcal/mol; a = 3.643 Å, b = 7.949 Å, c = 14.629 Å, α = 102.2 °, β = 96.8 °, γ = 94.3 °
   Al: 4 to 5 F at 1.68–1.83 Å, 1 O at 1.84–1.91 Å
   H: 0 to 1 O at 0.96–1.00 Å, 0 to 1 H at 0.74 Å, 0 to 1 F at 0.95–0.99 Å
   O: 1 to 3 H at 0.96–1.00 Å, 0 to 1 O at 1.44 Å, 0 to 1 Al at 1.84–1.91 Å
   F: 0 to 1 H at 0.95–0.99 Å, 0 to 2 Al at 1.68–1.83 Å
2) Pc, 185.0 Å³ per formula unit, relative energy 0.0 kcal/mol; a = 7.819 Å, b = 3.646 Å, c = 13.633 Å, β = 107.8 °
   Al: 6 F at 1.77–1.83 Å
   H: 1 O at 0.97–1.13 Å
   O: 2 to 3 H at 0.97–1.13 Å
   F: 1 to 2 Al at 1.77–1.83 Å